## Relaxed crystal structures (calculated, ±0.05 eV per atom)

NdNb3O9
Space group P2_1/c (No. 14), 52 atoms in the conventional cell
Cell: a = 5.321 Å, b = 7.579 Å, c = 16.302 Å, β = 92.17 °
Nd ×4 at 0.9673 0.7501 0.5318
Nb ×4 at 0.5220 0.0018 0.8997
Nb ×4 at 0.5289 0.5178 0.9001
Nb ×4 at 0.9915 0.9676 0.7515
O ×4 at 0.8974 0.7438 0.7598
O ×4 at 0.7368 0.4639 0.0167
O ×4 at 0.6518 0.7513 0.9198
O ×4 at 0.6757 0.4430 0.6904
O ×4 at 0.6814 0.4483 0.1893
O ×4 at 0.7370 0.4622 0.5168
O ×4 at 0.1526 0.9368 0.6434
O ×4 at 0.5630 0.7492 0.5951
O ×4 at 0.1481 0.5552 0.6434
Volume 164.2 Å³ per formula unit, formation energy -40.38 eV per formula unit

---

SbS2O9
Space group Pca2_1 (No. 29), 96 atoms in the conventional cell
Cell: a = 13.741 Å, b = 10.410 Å, c = 8.888 Å
Sb ×4 at 0.2885 0.7822 0.1735
Sb ×4 at 0.4948 0.4815 0.3428
S ×4 at 0.2802 0.4944 0.4815
S ×4 at 0.5116 0.7332 0.1107
S ×4 at 0.2177 0.9944 0.9182
S ×4 at 0.5302 0.2454 0.1093
O ×4 at 0.0116 0.9635 0.2863
O ×4 at 0.2566 0.2525 0.1212
O ×4 at 0.2155 0.6031 0.4600
O ×4 at 0.3472 0.4903 0.3442
O ×4 at 0.3372 0.4967 0.6169
O ×4 at 0.2183 0.3742 0.4683
O ×4 at 0.4319 0.8329 0.1097
O ×4 at 0.4615 0.6122 0.1636
O ×4 at 0.5387 0.7077 0.9522
O ×4 at 0.5906 0.7712 0.2036
O ×4 at 0.2520 0.8607 0.9750
O ×4 at 0.1202 0.0167 0.9683
O ×4 at 0.2181 0.9658 0.7489
O ×4 at 0.2891 0.0905 0.9477
O ×4 at 0.6118 0.2201 0.2111
O ×4 at 0.4753 0.3635 0.1636
O ×4 at 0.4591 0.1360 0.1205
O ×4 at 0.5566 0.2702 0.9555
Volume 158.9 Å³ per formula unit, formation energy -11.33 eV per formula unit

---

Rb2NaHoF6
Space group I4/m (No. 87), 20 atoms in the conventional cell
Cell: a = 6.187 Å, c = 8.877 Å
Rb ×4 at 0.0000 0.5000 0.2500
Na ×2 at 0.0000 0.0000 0.0000
Ho ×2 at 0.5000 0.5000 0.0000
F ×4 at 0.0000 0.0000 0.2567
F ×8 at 0.7923 0.7200 0.5000
Volume 169.9 Å³ per formula unit, formation energy -35.74 eV per formula unit

---

La13Hg58
Space group P6_3/mmc (No. 194), 142 atoms in the conventional cell
Cell: a = 15.826 Å, c = 15.385 Å
La ×2 at 0.0000 0.0000 0.5000
La ×6 at 0.5441 0.4559 0.2500
La ×6 at 0.8723 0.1277 0.2500
La ×12 at 0.2057 0.7943 0.4468
Hg ×2 at 0.0000 0.0000 0.2500
Hg ×2 at 0.3333 0.6667 0.7500
Hg ×4 at 0.3333 0.6667 0.3993
Hg ×6 at 0.5000 0.5000 0.5000
Hg ×6 at 0.2637 0.7363 0.2500
Hg ×12 at 0.2000 0.2000 0.5000
Hg ×12 at 0.0775 0.7279 0.2500
Hg ×12 at 0.0911 0.9089 0.3457
Hg ×12 at 0.5605 0.4395 0.8519
Hg ×12 at 0.6010 0.3990 0.4493
Hg ×12 at 0.2345 0.7655 0.8424
Hg ×24 at 0.3644 0.3282 0.3972
Volume 1668.5 Å³ per formula unit, formation energy -30.50 eV per formula unit

---

LiEr2Au
Space group Fm-3m (No. 225), 16 atoms in the conventional cell
Cell: a = 7.059 Å
Li ×4 at 0.5000 0.0000 0.0000
Er ×8 at 0.2500 0.2500 0.2500
Au ×4 at 0.0000 0.0000 0.0000
Volume 87.9 Å³ per formula unit, formation energy -1.64 eV per formula unit

---

Ba5Ga2Se8
Space group Cmce (No. 64), 120 atoms in the conventional cell
Cell: a = 23.341 Å, b = 12.419 Å, c = 12.171 Å
Ba ×16 at 0.9002 0.4969 0.6554
Ba ×16 at 0.9033 0.3427 0.9951
Ba ×8 at 0.7500 0.2455 0.7500
Ga ×8 at 0.5000 0.6869 0.7698
Ga ×8 at 0.7499 0.5000 0.0000
Se ×8 at 0.5000 0.5225 0.6517
Se ×16 at 0.8137 0.4994 0.8475
Se ×16 at 0.8130 0.1521 0.9984
Se ×16 at 0.9066 0.2551 0.7426
Se ×8 at 0.5000 0.6464 0.9695
Volume 441.0 Å³ per formula unit, formation energy -28.34 eV per formula unit

---

B
Space group P1 (No. 1), 12 atoms in the conventional cell
Cell: a = 2.956 Å, b = 5.658 Å, c = 5.671 Å, α = 101.03 °, β = 101.64 °, γ = 91.00 °
B ×1 at 0.2947 0.4105 0.3614
B ×1 at 0.1645 0.0001 0.9230
B ×1 at 0.7352 0.0192 0.0863
B ×1 at 0.5419 0.5861 0.6422
B ×1 at 0.3415 0.8030 0.1180
B ×1 at 0.8070 0.2610 0.3715
B ×1 at 0.4641 0.2953 0.0735
B ×1 at 0.0839 0.5172 0.0837
B ×1 at 0.7892 0.9515 0.3769
B ×1 at 0.9317 0.8511 0.6347
B ×1 at 0.5218 0.5300 0.9219
B ×1 at 0.3317 0.7589 0.4292
Volume 7.6 Å³ per formula unit, formation energy 0.34 eV per formula unit

---

CaMgH22B6O22
Space group C2/c (No. 15), 208 atoms in the conventional cell
Cell: a = 11.987 Å, b = 7.363 Å, c = 19.063 Å, β = 90.55 °
Ca ×4 at 0.5000 0.7151 0.7500
Mg ×4 at 0.0000 0.0000 0.5000
B ×8 at 0.0997 0.9563 0.6499
B ×8 at 0.4027 0.3515 0.6418
B ×8 at 0.5539 0.1329 0.6647
H ×8 at 0.1967 0.9770 0.5622
H ×8 at 0.2149 0.1568 0.6840
H ×8 at 0.6658 0.9380 0.6741
H ×8 at 0.8100 0.9320 0.7227
H ×8 at 0.3675 0.2484 0.5439
H ×8 at 0.4183 0.7606 0.5853
H ×8 at 0.4037 0.8423 0.5107
H ×8 at 0.2808 0.7928 0.6698
H ×8 at 0.3672 0.9565 0.6658
H ×8 at 0.6088 0.8890 0.5504
H ×8 at 0.7348 0.9361 0.5460
O ×8 at 0.9834 0.9849 0.6634
O ×8 at 0.1230 0.0113 0.5766
O ×8 at 0.1624 0.0670 0.7011
O ×8 at 0.6329 0.2647 0.6600
O ×8 at 0.4428 0.1649 0.6567
O ×8 at 0.5844 0.9547 0.6770
O ×8 at 0.7965 0.8780 0.6767
O ×8 at 0.3845 0.3662 0.5641
O ×8 at 0.4461 0.7522 0.5372
O ×8 at 0.3597 0.8243 0.6666
O ×8 at 0.6635 0.9488 0.5213
Volume 420.6 Å³ per formula unit, formation energy -93.15 eV per formula unit